Crystal structures (calculated, ±0.05 eV/atom)

Cu2FeSnSe4
Space group R3m (No. 160), 24 atoms in the conventional cell
Cell: a = 3.879 Å, c = 44.156 Å
Fe ×3; neighbours 4 Se at 2.32–2.42 Å
Cu ×3; neighbours 4 Se at 2.36–2.37 Å
Cu ×3; neighbours 4 Se at 2.33–2.52 Å
Sn ×3; neighbours 4 Se at 2.72–3.61 Å
Se ×3; neighbours 4 Cu at 2.33–2.36 Å
Se ×3; neighbours 1 Cu at 2.52 Å, 3 Sn at 2.72 Å
Se ×3; neighbours 3 Fe at 2.42 Å, 1 Sn at 3.61 Å
Se ×3; neighbours 1 Fe at 2.32 Å, 3 Cu at 2.37 Å
Volume 191.8 Å³ per formula unit, formation energy −0.234 eV/atom

VOF
Space group P-1 (No. 2), 18 atoms in the conventional cell
Cell: a = 4.552 Å, b = 5.545 Å, c = 7.681 Å, α = 85.57 °, β = 88.93 °, γ = 88.62 °
V ×2; neighbours 3 O at 1.89–1.97 Å, 3 F at 2.01–2.09 Å, 1 V at 2.84 Å
V ×1; neighbours 4 O at 1.98–2.01 Å, 2 F at 2.04 Å
V ×2; neighbours 3 O at 1.91–1.95 Å, 3 F at 2.03–2.11 Å
V ×1; neighbours 2 O at 1.93 Å, 4 F at 1.95–2.00 Å
O ×2; neighbours 3 V at 1.91–2.01 Å
O ×2; neighbours 3 V at 1.94–1.98 Å
O ×2; neighbours 3 V at 1.89–1.97 Å
F ×2; neighbours 3 V at 2.01–2.11 Å
F ×2; neighbours 3 V at 2.00–2.04 Å
F ×2; neighbours 3 V at 1.95–2.09 Å
Volume 32.2 Å³ per formula unit, formation energy −2.777 eV/atom

MgYbPd
Space group Pnma (No. 62), 12 atoms in the conventional cell
Cell: a = 7.230 Å, b = 4.236 Å, c = 8.472 Å
Yb ×4; neighbours 5 Pd at 3.05–3.07 Å, 6 Mg at 3.32–3.47 Å, 6 Yb at 3.67–4.24 Å
Mg ×4; neighbours 4 Pd at 2.73–2.80 Å, 2 Mg at 3.10 Å, 6 Yb at 3.32–3.47 Å
Pd ×4; neighbours 4 Mg at 2.73–2.80 Å, 5 Yb at 3.05–3.07 Å
Volume 64.9 Å³ per formula unit, formation energy −0.621 eV/atom